# Relaxed crystal structures (computed, machine-learned potential, ±0.03 eV per atom)

### Fe3V2WP6O24
Space group R3 (No. 146), 108 atoms in the conventional cell
Cell: a = 8.574 Å, c = 20.445 Å
V ×3; neighbours 6 O at 2.15–2.19 Å, 1 W at 2.90 Å
V ×3; neighbours 6 O at 2.14 Å
Fe ×3; neighbours 6 O at 1.93–2.08 Å
Fe ×3; neighbours 6 O at 1.91–2.06 Å
Fe ×3; neighbours 6 O at 1.91–2.05 Å
P ×9; neighbours 4 O at 1.49–1.57 Å
P ×9; neighbours 4 O at 1.50–1.59 Å
W ×3; neighbours 6 O at 1.90–2.00 Å, 1 V at 2.90 Å
O ×9; neighbours 1 P at 1.49 Å, 1 Fe at 1.91 Å
O ×9; neighbours 1 P at 1.53 Å, 1 Fe at 2.06 Å, 1 V at 2.15 Å
O ×9; neighbours 1 P at 1.57 Å, 1 W at 1.90 Å
O ×9; neighbours 1 P at 1.53 Å, 1 Fe at 2.08 Å, 1 V at 2.14 Å
O ×9; neighbours 1 P at 1.50 Å, 1 Fe at 1.91 Å
O ×9; neighbours 1 P at 1.59 Å, 1 W at 2.00 Å, 1 V at 2.19 Å
O ×9; neighbours 1 P at 1.53 Å, 1 Fe at 2.05 Å, 1 V at 2.14 Å
O ×9; neighbours 1 P at 1.50 Å, 1 Fe at 1.93 Å
Volume 433.8 Å³ per formula unit, formation energy -82.97 eV per formula unit

---

### Fe3WP6O24
Space group R3 (No. 146), 102 atoms in the conventional cell
Cell: a = 8.227 Å, c = 21.730 Å
Fe ×3; neighbours 6 O at 1.94 Å
Fe ×3; neighbours 6 O at 1.97 Å
Fe ×3; neighbours 6 O at 1.83–1.87 Å
P ×9; neighbours 4 O at 1.49–1.58 Å
P ×9; neighbours 4 O at 1.50–1.59 Å
W ×3; neighbours 6 O at 1.87–1.90 Å
O ×9; neighbours 1 P at 1.50 Å, 1 Fe at 1.97 Å
O ×9; neighbours 1 P at 1.49 Å, 1 Fe at 1.94 Å
O ×9; neighbours 1 P at 1.49 Å, 1 Fe at 1.97 Å
O ×9; neighbours 1 P at 1.56 Å, 1 W at 1.90 Å
O ×9; neighbours 1 P at 1.51 Å, 1 Fe at 1.94 Å
O ×9; neighbours 1 P at 1.59 Å, 1 W at 1.87 Å
O ×9; neighbours 1 P at 1.54 Å, 1 Fe at 1.87 Å
O ×9; neighbours 1 P at 1.58 Å, 1 Fe at 1.83 Å
Volume 424.6 Å³ per formula unit, formation energy -69.40 eV per formula unit
Same arrangement of atoms: CrNb3P6O24, VSb3P6O24, NbSb3P6O24, CoV3P6O24

---

### FeWP2O8
Space group P2_1/m (No. 11), 24 atoms in the conventional cell
Cell: a = 4.851 Å, b = 5.867 Å, c = 9.901 Å, β = 92.65 °
Fe ×2; neighbours 6 O at 1.95–2.32 Å
P ×2; neighbours 4 O at 1.50–1.58 Å
P ×2; neighbours 4 O at 1.49–1.57 Å
W ×2; neighbours 6 O at 2.00–2.08 Å
O ×2; neighbours 1 P at 1.51 Å, 1 W at 2.08 Å
O ×2; neighbours 1 P at 1.50 Å, 1 Fe at 1.97 Å
O ×2; neighbours 1 P at 1.51 Å, 1 W at 2.02 Å
O ×2; neighbours 1 P at 1.49 Å, 1 Fe at 1.95 Å
O ×4; neighbours 1 P at 1.58 Å, 1 W at 2.00 Å, 1 Fe at 2.32 Å
O ×4; neighbours 1 P at 1.57 Å, 1 W at 2.08 Å, 1 Fe at 2.19 Å
Volume 140.8 Å³ per formula unit, formation energy -25.60 eV per formula unit

---

### Fe7WP12O48
Space group P1 (No. 1), 68 atoms in the conventional cell
Cell: a = 8.086 Å, b = 8.437 Å, c = 11.496 Å, α = 89.81 °, β = 88.87 °, γ = 89.60 °
Fe: neighbours 6 O at 1.79–2.36 Å
P: neighbours 4 O at 1.48–1.59 Å
W: neighbours 6 O at 1.83–1.92 Å
O: neighbours 1 P at 1.48–1.59 Å, 0 to 1 Fe at 1.79–2.36 Å, 0 to 1 W at 1.83–1.92 Å
Volume 784.0 Å³ per formula unit, formation energy -131.24 eV per formula unit

---

### FeW3P6O24
Space group P1 (No. 1), 34 atoms in the conventional cell
Cell: a = 8.513 Å, b = 8.529 Å, c = 8.761 Å, α = 118.77 °, β = 90.02 °, γ = 119.83 °
Fe ×1; neighbours 6 O at 1.97–2.00 Å
P ×1; neighbours 4 O at 1.48–1.57 Å
P ×1; neighbours 4 O at 1.49–1.55 Å
P ×1; neighbours 4 O at 1.48–1.55 Å
P ×1; neighbours 4 O at 1.48–1.57 Å
P ×1; neighbours 4 O at 1.48–1.57 Å
P ×1; neighbours 4 O at 1.48–1.56 Å
W ×1; neighbours 6 O at 1.88–1.98 Å
W ×1; neighbours 6 O at 1.89–1.96 Å
W ×1; neighbours 6 O at 1.87–1.98 Å
O ×1; neighbours 1 P at 1.56 Å, 1 W at 1.89 Å
O ×1; neighbours 1 P at 1.52 Å, 1 W at 1.96 Å
O ×1; neighbours 1 P at 1.57 Å, 1 W at 1.88 Å
O ×1; neighbours 1 P at 1.53 Å, 1 W at 1.95 Å
O ×1; neighbours 1 P at 1.52 Å, 1 W at 1.95 Å
O ×1; neighbours 1 P at 1.48 Å, 1 Fe at 1.99 Å
O ×1; neighbours 1 P at 1.53 Å, 1 W at 1.96 Å
O ×1; neighbours 1 P at 1.55 Å, 1 W at 1.93 Å
O ×1; neighbours 1 P at 1.55 Å, 1 W at 1.89 Å
O ×1; neighbours 1 P at 1.57 Å, 1 W at 1.89 Å
O ×1; neighbours 1 P at 1.48 Å, 1 Fe at 1.97 Å
O ×1; neighbours 1 P at 1.52 Å, 1 W at 1.98 Å
O ×1; neighbours 1 P at 1.49 Å, 1 Fe at 1.98 Å
O ×1; neighbours 1 P at 1.53 Å, 1 W at 1.98 Å
O ×1; neighbours 1 P at 1.48 Å, 1 Fe at 2.00 Å
O ×1; neighbours 1 P at 1.53 Å, 1 W at 1.95 Å
O ×1; neighbours 1 P at 1.57 Å, 1 W at 1.87 Å
O ×1; neighbours 1 P at 1.48 Å, 1 Fe at 1.98 Å
O ×1; neighbours 1 P at 1.53 Å, 1 W at 1.98 Å
O ×1; neighbours 1 P at 1.53 Å, 1 W at 1.94 Å
O ×1; neighbours 1 P at 1.54 Å, 1 W at 1.97 Å
O ×1; neighbours 1 P at 1.48 Å, 1 Fe at 1.97 Å
O ×1; neighbours 1 P at 1.55 Å, 1 W at 1.92 Å
O ×1; neighbours 1 P at 1.52 Å, 1 W at 1.98 Å
Volume 459.1 Å³ per formula unit, formation energy -77.39 eV per formula unit

---

### ZnFeP2O7
Space group P-1 (No. 2), 22 atoms in the conventional cell
Cell: a = 5.510 Å, b = 6.312 Å, c = 7.320 Å, α = 82.13 °, β = 86.38 °, γ = 72.27 °
Zn ×2; neighbours 6 O at 2.00–2.22 Å
Fe ×2; neighbours 5 O at 1.97–2.17 Å
P ×2; neighbours 4 O at 1.50–1.59 Å
P ×2; neighbours 4 O at 1.52–1.57 Å
O ×2; neighbours 1 P at 1.52 Å, 1 Fe at 2.08 Å, 1 Zn at 2.10 Å
O ×2; neighbours 1 P at 1.50 Å, 1 Fe at 1.97 Å
O ×2; neighbours 1 P at 1.52 Å, 1 Fe at 2.05 Å, 1 Zn at 2.13 Å
O ×2; neighbours 1 P at 1.52 Å, 2 Zn at 2.00–2.22 Å
O ×2; neighbours 1 P at 1.52 Å, 1 Zn at 2.13 Å, 1 Fe at 2.17 Å
O ×2; neighbours 2 P at 1.57 Å
O ×2; neighbours 1 P at 1.52 Å, 1 Zn at 2.04 Å, 1 Fe at 2.13 Å
Volume 120.1 Å³ per formula unit, formation energy -25.27 eV per formula unit